Relaxed crystal structures (computed, from a machine-learned potential, ±5 kJ/mol per atom)

### DyAg2In
Space group Fm-3m (No. 225), 16 atoms in the conventional cell
Cell: a = 6.878 Å
Dy ×4 at 0.5000 0.5000 0.0000; neighbours 8 Ag at 2.98 Å, 6 In at 3.44 Å
In ×4 at 0.0000 0.0000 0.5000; neighbours 8 Ag at 2.98 Å, 6 Dy at 3.44 Å
Ag ×8 at 0.2500 0.7500 0.7500; neighbours 4 In at 2.98 Å, 4 Dy at 2.98 Å, 6 Ag at 3.44 Å
Volume 81.3 Å³ per formula unit, formation energy -161 kJ/mol

### Dy2IrAg
Space group Fm-3m (No. 225), 16 atoms in the conventional cell
Cell: a = 6.948 Å
Dy ×8 at 0.2500 0.7500 0.7500; neighbours 4 Ir at 3.01 Å, 4 Ag at 3.01 Å, 6 Dy at 3.47 Å
Ag ×4 at 0.0000 0.0000 0.0000; neighbours 8 Dy at 3.01 Å, 6 Ir at 3.47 Å
Ir ×4 at 0.0000 0.0000 0.5000; neighbours 8 Dy at 3.01 Å, 6 Ag at 3.47 Å
Volume 83.9 Å³ per formula unit, formation energy -225 kJ/mol

### DyLuAg2
Space group Fm-3m (No. 225), 16 atoms in the conventional cell
Cell: a = 7.120 Å
Dy ×4 at 0.0000 0.0000 0.5000; neighbours 8 Ag at 3.08 Å, 6 Lu at 3.56 Å
Lu ×4 at 0.0000 0.0000 0.0000; neighbours 8 Ag at 3.08 Å, 6 Dy at 3.56 Å
Ag ×8 at 0.2500 0.7500 0.7500; neighbours 4 Dy at 3.08 Å, 4 Lu at 3.08 Å, 6 Ag at 3.56 Å
Volume 90.2 Å³ per formula unit, formation energy -111 kJ/mol